## Mixtures of solids and their lowest-energy products at 0 K (calculated)

EuBr3 + AlBr3: no products of lower energy found
PbTe + 2 Na → Pb + Na2Te   -2.63 ± 0.15 eV
TmCl3 + Ir: no products of lower energy found
Ho2Se3 + 3 Ba → 2 Ho + 3 BaSe   -3.61 ± 0.3 eV
MgI2 + FeI2: no products of lower energy found
3 RuS2 + 10 Ga → 3 RuGa2 + 2 Ga2S3   -6.76 ± 0.6 eV


EuBr3 + AsBr3: no products of lower energy found
WBr6 + 2 La -> W + 2 LaBr3   -1473 ± 17 kJ/mol


3 EuBr3 + Tc = 3 EuBr2 + TcBr3   -15 ± 6 kcal/mol
IrTe2 + PdTe: no products of lower energy found
SnSe2 + Pb = PbSe + SnSe   -16 ± 4 kcal/mol
4 TlBr + HgBr2 = Tl4HgBr6   -5 ± 1.8 kcal/mol


## Eu–Br compounds (±3 kJ/mol per atom of the compound)

{"compound": "EuBr2", "Br per Eu": "2.00", "formation energy per Eu (kJ/mol)": "-699", "formation energy per Br (kJ/mol)": "-350"}
{"compound": "EuBr3", "Br per Eu": "3.00", "formation energy per Eu (kJ/mol)": "-734", "formation energy per Br (kJ/mol)": "-245"}

2 EuBr2 + Br2 -> 2 EuBr3: -69 ± 15 kJ/mol, or -34 per Br